Polymorphs of Sr2FeTaO6 (computed, ±7 meV/atom)

a) Fm-3m, 124.0 Å³ per formula unit, energy above the lowest 7 meV/atom; a = 7.916 Å
   Sr (0.250, 0.750, 0.250): 12 O at 2.80 Å
   Ta (0.500, 0.500, 0.500): 6 O at 1.97 Å
   Fe (0.000, 0.500, 0.500): 6 O at 1.99 Å
   O (0.749, 0.500, 0.500): 1 Ta at 1.97 Å, 1 Fe at 1.99 Å, 4 Sr at 2.80 Å
b) P2_1/c, 123.4 Å³ per formula unit, energy above the lowest 0 meV/atom; a = 5.603 Å, b = 5.582 Å, c = 9.679 Å, β = 125.4 °
   Sr (0.752, 0.490, 0.750): 12 O at 2.55–3.05 Å
   Ta (0.000, 0.000, 0.000): 6 O at 1.98 Å
   Fe (0.500, 0.000, 0.500): 6 O at 2.00 Å
   O (0.706, 0.496, 0.252): 1 Ta at 1.98 Å, 1 Fe at 2.00 Å, 4 Sr at 2.55–3.05 Å
   O (0.793, 0.235, 0.524): 1 Ta at 1.98 Å, 1 Fe at 2.01 Å, 4 Sr at 2.59–3.05 Å
   O (0.759, 0.768, 0.024): 1 Ta at 1.98 Å, 1 Fe at 2.01 Å, 4 Sr at 2.59–3.05 Å

Polymorphs of Sr2GaNbO6 (±1.5 kcal/mol)

A) I4/m, 120.8 Å³ per formula unit, energy above the lowest 0.0 kcal/mol; a = 5.532 Å, c = 7.896 Å
   Sr (0.000, 0.500, 0.250): 12 O at 2.63–2.94 Å
   Nb (0.000, 0.000, 0.500): 6 O at 1.97 Å
   Ga (0.500, 0.500, 0.500): 6 O at 1.97 Å
   O (0.222, 0.278, 0.000): 1 Ga at 1.97 Å, 1 Nb at 1.97 Å, 4 Sr at 2.63–2.94 Å
   O (0.000, 0.000, 0.250): 1 Nb at 1.97 Å, 1 Ga at 1.98 Å, 4 Sr at 2.77 Å
B) Fm-3m, 121.1 Å³ per formula unit, energy above the lowest 0.5 kcal/mol; a = 7.854 Å
   Sr (0.750, 0.250, 0.750): 12 O at 2.78 Å
   Nb (0.000, 0.000, 0.000): 6 O at 1.96 Å
   Ga (0.500, 0.000, 0.000): 6 O at 1.96 Å
   O (0.250, 0.000, 0.000): 1 Ga at 1.96 Å, 1 Nb at 1.96 Å, 4 Sr at 2.78 Å

Polymorphs of Sr2GaSbO6

a) I4/m, 119.9 Å³ per formula unit, energy above the lowest 0.0 kcal/mol
   Sr: 12 O at 2.59–2.97 Å
   Ga: 6 O at 1.97–1.99 Å
   Sb: 6 O at 1.96 Å
   O: 1 Sb at 1.96 Å, 1 Ga at 1.97 Å, 4 Sr at 2.59–2.97 Å
   O: 1 Sb at 1.97 Å, 1 Ga at 1.99 Å, 4 Sr at 2.75 Å
b) Fm-3m, 120.0 Å³ per formula unit, energy above the lowest 1.5 kcal/mol
   Sr: 12 O at 2.77 Å
   Ga: 6 O at 1.96 Å
   Sb: 6 O at 1.95 Å
   O: 1 Sb at 1.95 Å, 1 Ga at 1.96 Å, 4 Sr at 2.77 Å

Polymorphs of Sr2GdSbO6 (±7 meV/atom)

1) Fm-3m, 144.6 Å³ per formula unit, energy above the lowest 40 meV/atom; a = 8.332 Å
   Sr (0.250, 0.250, 0.250): 12 O at 2.95 Å
   Gd (0.000, 0.000, 0.000): 6 O at 2.21 Å
   Sb (0.000, 0.000, 0.500): 6 O at 1.96 Å
   O (0.265, 0.000, 0.000): 1 Sb at 1.96 Å, 1 Gd at 2.21 Å, 4 Sr at 2.95 Å

2) Pn-3, 142.4 Å³ per formula unit, energy above the lowest 0 meV/atom; a = 8.290 Å; origin choice 2
   Sr (0.250, 0.250, 0.250): 12 O at 2.93 Å
   Sr (0.750, 0.750, 0.250): 12 O at 2.54–3.32 Å
   Gd (0.500, 0.500, 0.500): 6 O at 2.24 Å
   Sb (0.000, 0.000, 0.000): 6 O at 1.98 Å
   O (0.969, 0.036, 0.234): 1 Sb at 1.98 Å, 1 Gd at 2.24 Å, 4 Sr at 2.54–3.32 Å

Polymorphs of Sr2GdWO6

1) Fm-3m, 144.1 Å³ per formula unit, relative energy 68 meV/atom; a = 8.323 Å
   Sr (0.250, 0.250, 0.250): 12 O at 2.95 Å
   Gd (0.500, 0.000, 0.500): 6 O at 2.21 Å
   W (0.000, 0.000, 0.500): 6 O at 1.95 Å
   O (0.766, 0.000, 0.500): 1 W at 1.95 Å, 1 Gd at 2.21 Å, 4 Sr at 2.95 Å
2) P2_1/c, 140.1 Å³ per formula unit, relative energy 0 meV/atom; a = 5.781 Å, b = 5.850 Å, c = 10.077 Å, β = 124.7 °
   Sr (0.242, 0.960, 0.248): 10 O at 2.50–3.34 Å
   Gd (0.000, 0.000, 0.500): 6 O at 2.24–2.31 Å
   W (0.500, 0.000, 0.000): 6 O at 1.93–2.00 Å
   O (0.821, 0.190, 0.041): 1 W at 2.00 Å, 1 Gd at 2.24 Å, 3 Sr at 2.51–2.85 Å
   O (0.277, 0.228, 0.457): 1 W at 1.93 Å, 1 Gd at 2.31 Å, 3 Sr at 2.55–2.89 Å
   O (0.657, 0.025, 0.235): 1 W at 2.00 Å, 1 Gd at 2.25 Å, 4 Sr at 2.50–3.34 Å

Polymorphs of Sr2GeN2 (±0.8 kcal/mol)

a) P4_2/mbc, 92.2 Å³ per formula unit, energy above the lowest 0.0 kcal/mol; a = 11.726 Å, c = 5.363 Å
   Sr (0.478, 0.152, 0.500): 5 N at 2.55–2.75 Å
   Sr (0.133, 0.081, 0.500): 5 N at 2.56–2.79 Å
   Ge (0.151, 0.256, 0.000): 2 N at 1.86–1.88 Å
   N (0.166, 0.488, 0.500): 1 Ge at 1.88 Å, 5 Sr at 2.55–2.75 Å
   N (0.401, 0.366, 0.500): 1 Ge at 1.86 Å, 5 Sr at 2.56–2.79 Å

b) Cmce, 93.0 Å³ per formula unit, energy above the lowest 1.3 kcal/mol; a = 5.401 Å, b = 11.338 Å, c = 12.147 Å
   Sr (0.500, 0.356, 0.941): 5 N at 2.55–2.71 Å
   Sr (0.000, 0.451, 0.142): 5 N at 2.57–2.76 Å
   Ge (0.500, 0.240, 0.680): 2 N at 1.85–1.88 Å
   N (0.500, 0.160, 0.060): 1 Ge at 1.85 Å, 5 Sr at 2.57–2.76 Å
   N (0.000, 0.079, 0.858): 1 Ge at 1.88 Å, 5 Sr at 2.55–2.72 Å